ThMo2O8 polymorphs (computed, ±1.7 kcal/mol)

A) P-3, 181.3 Å³ per formula unit, energy above the lowest 0.8 kcal/mol; a = 17.397 Å, c = 6.224 Å
   Th: 6 to 9 O at 2.29–2.49 Å
   Mo: 4 O at 1.74–1.79 Å
   O: 1 Mo at 1.74–1.79 Å, 1 Th at 2.29–2.49 Å

B) Pbca, 178.9 Å³ per formula unit, energy above the lowest 0.0 kcal/mol; a = 9.609 Å, b = 14.437 Å, c = 10.316 Å
   Th: 8 O at 2.36–2.45 Å
   Mo: 4 O at 1.76–1.78 Å
   O: 1 Mo at 1.76–1.78 Å, 1 Th at 2.36–2.45 Å

C) P1, 181.4 Å³ per formula unit, energy above the lowest 12.0 kcal/mol; a = 6.059 Å, b = 17.592 Å, c = 17.661 Å, α = 60.2 °, β = 89.6 °, γ = 89.4 °
   Th: 7 to 9 O at 2.24–3.34 Å
   Mo: 4 to 5 O at 1.70–2.74 Å
   O: 1 to 2 Mo at 1.70–2.74 Å, 0 to 1 Th at 2.24–3.34 Å

* * *

ThNi2P2 polymorphs (±3 kJ/mol)

A) P4/nmm, 75.0 Å³ per formula unit, relative energy 9.0 kJ/mol
   Th: 9 Ni at 3.03–3.28 Å, 9 P at 3.05–3.41 Å, 4 Th at 4.08 Å
   Ni: 5 P at 2.28–2.32 Å, 5 Th at 3.15–3.28 Å
   Ni: 4 P at 2.35 Å, 4 Ni at 2.89 Å, 4 Th at 3.03 Å
   P: 5 Ni at 2.32–2.35 Å, 5 Th at 3.08–3.41 Å
   P: 4 Ni at 2.28 Å, 4 Th at 3.05 Å
B) Pnma, 78.7 Å³ per formula unit, relative energy 0.0 kJ/mol
   Th: 9 P at 2.91–3.76 Å, 9 Ni at 3.04–3.33 Å, 4 Th at 3.91–4.42 Å
   Ni: 4 P at 2.25–2.29 Å, 2 Ni at 2.56 Å, 4 Th at 3.04–3.25 Å
   Ni: 4 P at 2.20–2.30 Å, 5 Th at 3.11–3.33 Å
   P: 4 Ni at 2.23–2.30 Å, 4 Th at 2.91–3.40 Å
   P: 4 Ni at 2.20–2.29 Å, 5 Th at 3.08–3.76 Å

* * *

ThP4O12 polymorphs (±11 kJ/mol)

A) C2/m, 215.7 Å³ per formula unit, relative energy 252.2 kJ/mol; a = 11.043 Å, b = 6.385 Å, c = 7.799 Å, β = 128.3 °
   Th: 8 O at 2.36–2.52 Å
   P: 4 O at 1.47–1.69 Å, 0 to 1 P at 2.33 Å
   O: 1 to 2 P at 1.47–1.69 Å, 0 to 1 Th at 2.36–2.52 Å

B) P2_1/c, 261.3 Å³ per formula unit, relative energy 184.7 kJ/mol; a = 6.731 Å, b = 12.901 Å, c = 12.630 Å, β = 107.6 °
   Th: 8 O at 2.31–2.56 Å
   P: 4 O at 1.45–1.64 Å, 0 to 1 P at 2.32 Å
   O: 1 to 2 P at 1.45–1.64 Å, 0 to 1 Th at 2.31–2.56 Å

C) P-1, 222.8 Å³ per formula unit, relative energy 0.0 kJ/mol; a = 8.206 Å, b = 8.750 Å, c = 14.582 Å, α = 78.5 °, β = 74.9 °, γ = 62.3 °
   Th: 8 O at 2.34–2.44 Å
   P: 4 O at 1.47–1.60 Å
   O: 1 to 2 P at 1.47–1.60 Å, 0 to 1 Th at 2.34–2.44 Å

* * *

ThPt2Ge2 polymorphs (±0.8 kcal/mol)

1) P4/nmm, 92.7 Å³ per formula unit, relative energy 0.0 kcal/mol; a = 4.332 Å, c = 9.882 Å; origin choice 2
   Th (0.250, 0.250, 0.248): 9 Ge at 3.27–3.76 Å, 9 Pt at 3.27–3.69 Å, 4 Th at 4.33 Å
   Ge (0.250, 0.750, 0.500): 4 Pt at 2.48 Å, 4 Th at 3.30 Å
   Ge (0.250, 0.250, 0.868): 5 Pt at 2.44–2.53 Å, 5 Th at 3.27–3.76 Å
   Pt (0.250, 0.750, 0.000): 4 Ge at 2.53 Å, 4 Pt at 3.06 Å, 4 Th at 3.27 Å
   Pt (0.250, 0.250, 0.621): 5 Ge at 2.44–2.48 Å, 5 Th at 3.32–3.69 Å
2) I4/mmm, 93.1 Å³ per formula unit, relative energy 11.4 kcal/mol; a = 4.324 Å, c = 9.960 Å
   Th (0.500, 0.500, 0.500): 10 Ge at 3.29–3.76 Å, 8 Pt at 3.30 Å, 4 Th at 4.32 Å
   Ge (0.500, 0.500, 0.123): 1 Ge at 2.44 Å, 4 Pt at 2.51 Å, 5 Th at 3.29–3.76 Å
   Pt (0.000, 0.500, 0.250): 4 Ge at 2.51 Å, 4 Pt at 3.06 Å, 4 Th at 3.30 Å